Relaxed crystal structure (computed, machine-learned potential, ±0.05 eV per atom)

CeCoGa
Space group C2/m (No. 12), 12 atoms in the conventional cell
Cell: a = 10.987 Å, b = 4.355 Å, c = 4.743 Å, β = 105.70 °
Ce ×4 at 0.3718 0.5000 0.1739
Ga ×4 at 0.0859 0.5000 0.3107
Co ×4 at 0.3078 0.5000 0.6547
Volume 54.6 Å³ per formula unit, formation energy −1.74 eV per formula unit